## CaBO3 polymorphs (calculated, machine-learned potential, ±7 meV/atom)

A) Cm, 59.8 Å³ per formula unit, relative energy 215 meV/atom
   Ca: 7 O at 2.32–2.48 Å
   B: 3 O at 1.34–1.38 Å
   O: 1 B at 1.34–1.38 Å, 2 to 3 Ca at 2.32–2.48 Å

B) P-1, 60.2 Å³ per formula unit, relative energy 0 meV/atom
   Ca: 6 to 7 O at 2.28–3.01 Å
   B: 3 O at 1.33–1.46 Å
   O: 1 B at 1.33–1.46 Å, 1 to 3 Ca at 2.28–3.01 Å, 0 to 1 O at 1.45 Å

C) Pmmn, 64.8 Å³ per formula unit, relative energy 148 meV/atom
   Ca: 7 O at 2.36–2.53 Å
   B: 3 O at 1.35–1.38 Å
   O: 1 B at 1.35–1.38 Å, 1 to 3 Ca at 2.36–2.53 Å

## CaHBSiO5 polymorphs (±1.4 kcal/mol)

A) P2_1/c, 87.5 Å³ per formula unit, energy above the lowest 0.0 kcal/mol; a = 4.817 Å, b = 7.572 Å, c = 9.597 Å, β = 90.2 °
   Ca: 8 O at 2.27–2.66 Å
   Si: 4 O at 1.57–1.65 Å
   B: 4 O at 1.46–1.49 Å
   H: 1 O at 0.97 Å
   O: 0 to 1 H at 0.97 Å, 0 to 1 B at 1.46–1.49 Å, 1 to 2 Ca at 2.27–2.66 Å, 0 to 1 Si at 1.57–1.65 Å

B) P2_1/c, 127.9 Å³ per formula unit, energy above the lowest 28.4 kcal/mol; a = 6.763 Å, b = 6.793 Å, c = 11.725 Å, β = 108.3 °
   Ca: 6 O at 2.26–2.76 Å
   Si: 4 O at 1.57–1.67 Å
   B: 3 O at 1.33–1.42 Å
   H: 1 O at 0.98 Å
   O: 0 to 1 Si at 1.57–1.67 Å, 0 to 2 Ca at 2.26–2.76 Å, 0 to 1 B at 1.33–1.42 Å, 0 to 1 H at 0.98 Å

C) P2_1/c, 96.5 Å³ per formula unit, energy above the lowest 27.2 kcal/mol; a = 6.017 Å, b = 8.738 Å, c = 7.442 Å, β = 99.5 °
   Ca: 7 O at 2.26–2.81 Å
   Si: 5 O at 1.64–1.85 Å, 1 Si at 2.66 Å
   B: 3 O at 1.33–1.39 Å
   H: 1 O at 0.97 Å
   O: 0 to 2 Si at 1.64–1.85 Å, 1 to 2 Ca at 2.26–2.81 Å, 0 to 1 B at 1.33–1.39 Å, 0 to 1 H at 0.97 Å

## Crystal structure (±0.05 eV/atom)

CaH8B2O8
Space group P-1 (No. 2), 38 atoms in the conventional cell
Cell: a = 5.647 Å, b = 7.696 Å, c = 7.937 Å, α = 64.34 °, β = 72.55 °, γ = 71.36 °
Ca ×2 at 0.1538 0.2347 0.8206
B ×2 at 0.8238 0.0324 0.7688
B ×2 at 0.4084 0.4259 0.2872
H ×2 at 0.4429 0.0440 0.2922
H ×2 at 0.6293 0.2054 0.9261
H ×2 at 0.9317 0.2657 0.5426
H ×2 at 0.1204 0.7982 0.7918
H ×2 at 0.5880 0.1540 0.4369
H ×2 at 0.6666 0.5354 0.0533
H ×2 at 0.5413 0.6064 0.4674
H ×2 at 0.8576 0.6382 0.7880
O ×2 at 0.5886 0.0770 0.7017
O ×2 at 0.7682 0.0894 0.9372
O ×2 at 0.0135 0.1379 0.6230
O ×2 at 0.0637 0.1805 0.1613
O ×2 at 0.5507 0.2234 0.3093
O ×2 at 0.4171 0.4351 0.8326
O ×2 at 0.3123 0.4481 0.4721
O ×2 at 0.1951 0.4798 0.1914
Volume 144.6 Å³ per formula unit, formation energy -1.828 eV/atom

## CaMgB2O5 polymorphs (±6 kJ/mol)

a) P2_1/c, 90.6 Å³ per formula unit, relative energy 0.0 kJ/mol; a = 12.273 Å, b = 11.021 Å, c = 5.468 Å, β = 101.5 °
   Ca: 8 to 9 O at 2.34–3.07 Å
   Mg: 6 O at 2.05–2.14 Å
   B: 3 O at 1.35–1.42 Å
   O: 1 to 2 B at 1.35–1.42 Å, 0 to 2 Mg at 2.05–2.14 Å, 1 to 3 Ca at 2.34–3.07 Å
b) Pbca, 90.5 Å³ per formula unit, relative energy 0.2 kJ/mol; a = 5.455 Å, b = 36.130 Å, c = 11.022 Å
   Ca: 8 to 9 O at 2.34–3.09 Å
   Mg: 6 O at 2.05–2.17 Å
   B: 3 O at 1.35–1.42 Å
   O: 1 to 2 B at 1.35–1.42 Å, 0 to 2 Mg at 2.05–2.17 Å, 1 to 3 Ca at 2.34–3.09 Å